# Polymorphs of BaC2 (computed, from a machine-learned potential, ±7 meV/atom)

a) R-3m, 56.6 Å³ per formula unit, relative energy 69 meV/atom
   Ba: 14 C at 3.04–3.51 Å, 12 Ba at 3.86–5.16 Å
   C: 1 C at 1.26 Å, 7 Ba at 3.04–3.51 Å
b) Pnma, 50.1 Å³ per formula unit, relative energy 403 meV/atom
   Ba: 9 C at 2.83–3.35 Å, 10 Ba at 3.63–4.47 Å
   Ba: 10 C at 2.83–3.01 Å, 10 Ba at 3.63–4.81 Å
   C: 3 C at 1.56 Å, 4 Ba at 2.83–3.03 Å
   C: 3 C at 1.56 Å, 5 Ba at 2.87–3.35 Å
   C: 3 C at 1.56 Å, 5 Ba at 2.83–3.07 Å
c) C2/c, 68.0 Å³ per formula unit, relative energy 0 meV/atom
   Ba: 10 C at 2.94–3.43 Å, 12 Ba at 4.36–5.01 Å
   C: 1 C at 1.26 Å, 5 Ba at 2.94–3.43 Å

---

# Polymorphs of LiBa2C2O6 (±7 kJ/mol)

1) P1, 156.7 Å³ per formula unit, energy above the lowest 37.0 kJ/mol
   Ba: 9 O at 2.67–3.01 Å
   Li: 3 O at 1.79–1.90 Å
   C: 3 O at 1.28–1.37 Å
   O: 1 C at 1.28–1.37 Å, 3 Ba at 2.67–3.01 Å, 0 to 1 Li at 1.79–1.90 Å

2) P1, 145.0 Å³ per formula unit, energy above the lowest 0.0 kJ/mol
   Ba: 10 O at 2.66–3.18 Å
   Li: 3 O at 1.88–1.93 Å
   C: 3 O at 1.28–1.39 Å
   O: 1 C at 1.28–1.39 Å, 0 to 1 Li at 1.88–1.93 Å, 3 to 4 Ba at 2.66–3.18 Å

---

# Crystal structures (±5 kJ/mol per atom)

### Ba6Si6CN14
Space group P-6 (No. 174), 81 atoms in the conventional cell
Cell: a = 16.314 Å, c = 5.490 Å
Ba ×3; neighbours 9 N at 2.86–3.28 Å
Ba ×3; neighbours 9 N at 2.82–3.32 Å
Ba ×3; neighbours 9 N at 2.82–3.28 Å
Ba ×3; neighbours 9 N at 2.86–3.32 Å
Ba ×3; neighbours 9 N at 2.84–3.32 Å
Ba ×3; neighbours 9 N at 2.84–3.28 Å
Si ×3; neighbours 4 N at 1.71 Å
Si ×3; neighbours 4 N at 1.71 Å
Si ×3; neighbours 4 N at 1.70–1.72 Å
Si ×3; neighbours 4 N at 1.71 Å
Si ×3; neighbours 4 N at 1.71 Å
Si ×3; neighbours 4 N at 1.71–1.72 Å
C ×1; neighbours 2 N at 1.24 Å
C ×1; neighbours 2 N at 1.24 Å
C ×1; neighbours 2 N at 1.24 Å
N ×3; neighbours 2 Si at 1.71 Å, 3 Ba at 2.84–3.01 Å
N ×2; neighbours 1 C at 1.24 Å, 6 Ba at 3.06–3.32 Å
N ×3; neighbours 2 Si at 1.72 Å, 3 Ba at 2.96–3.02 Å
N ×3; neighbours 2 Si at 1.71 Å, 3 Ba at 2.84–2.99 Å
N ×6; neighbours 2 Si at 1.71 Å, 4 Ba at 2.84–3.28 Å
N ×6; neighbours 2 Si at 1.70 Å, 4 Ba at 2.82–3.32 Å
N ×2; neighbours 1 C at 1.24 Å, 6 Ba at 3.09–3.28 Å
N ×2; neighbours 1 C at 1.24 Å, 6 Ba at 3.10–3.28 Å
N ×3; neighbours 2 Si at 1.71 Å, 3 Ba at 2.85–3.06 Å
N ×3; neighbours 2 Si at 1.72 Å, 3 Ba at 2.95–3.03 Å
N ×6; neighbours 2 Si at 1.71 Å, 4 Ba at 2.82–3.32 Å
N ×3; neighbours 2 Si at 1.71 Å, 3 Ba at 2.94–2.97 Å
Volume 421.8 Å³ per formula unit, formation energy -2968 kJ/mol

---

### ErPtSn
Space group P-62m (No. 189), 9 atoms in the conventional cell
Cell: a = 7.399 Å, c = 3.925 Å
Er ×3; neighbours 5 Pt at 2.98 Å, 6 Sn at 3.17–3.27 Å, 6 Er at 3.90–3.92 Å
Sn ×3; neighbours 4 Pt at 2.76–2.77 Å, 6 Er at 3.17–3.27 Å, 2 Sn at 3.35 Å
Pt ×2; neighbours 3 Sn at 2.77 Å, 6 Er at 2.99 Å
Pt ×1; neighbours 6 Sn at 2.76 Å, 3 Er at 2.98 Å
Volume 62.0 Å³ per formula unit, formation energy -346 kJ/mol
Same arrangement of atoms: HfOsSi, PrAuIn, GdIrIn, SmPdPb

---

### Li4Cr4Ti3V2O18
Space group P2_1 (No. 4), 62 atoms in the conventional cell
Cell: a = 2.913 Å, b = 23.663 Å, c = 9.088 Å, β = 90.16 °
Li ×2; neighbours 5 O at 2.06–2.08 Å
Li ×2; neighbours 4 O at 1.89–2.30 Å
Li ×2; neighbours 5 O at 2.07–2.13 Å
Li ×2; neighbours 4 O at 1.88–2.47 Å
Ti ×2; neighbours 6 O at 1.89–2.08 Å
Ti ×2; neighbours 6 O at 1.87–2.06 Å
Ti ×2; neighbours 6 O at 1.90–2.03 Å
V ×2; neighbours 6 O at 1.84–1.97 Å
V ×2; neighbours 6 O at 1.81–2.00 Å
Cr ×2; neighbours 6 O at 1.93–2.26 Å
Cr ×2; neighbours 6 O at 1.94–2.01 Å
Cr ×2; neighbours 5 O at 1.91–2.00 Å
Cr ×2; neighbours 6 O at 1.91–2.00 Å
O ×2; neighbours 1 V at 1.97 Å, 3 Cr at 1.99–2.26 Å
O ×2; neighbours 1 V at 1.84 Å, 2 Cr at 1.98 Å
O ×2; neighbours 2 Ti at 1.87–1.92 Å, 2 Li at 2.08 Å
O ×2; neighbours 1 Li at 1.89 Å, 3 Ti at 2.00–2.03 Å
O ×2; neighbours 3 Cr at 1.94 Å, 1 Li at 1.95 Å
O ×2; neighbours 1 Cr at 1.91 Å, 2 V at 1.97–1.99 Å, 1 Li at 2.20 Å
O ×2; neighbours 2 V at 1.97 Å, 1 Cr at 2.01 Å, 2 Li at 2.06–2.07 Å
O ×2; neighbours 1 V at 1.81 Å, 2 Cr at 2.01 Å, 1 Li at 2.30 Å
O ×2; neighbours 2 V at 1.90–1.93 Å, 1 Ti at 1.97 Å
O ×2; neighbours 1 Ti at 1.89 Å, 2 Cr at 1.97 Å, 1 Li at 2.08 Å
O ×2; neighbours 2 Ti at 1.89 Å, 2 Li at 2.11–2.13 Å
O ×2; neighbours 1 Li at 1.88 Å, 2 Ti at 1.99–2.06 Å, 1 V at 2.00 Å
O ×2; neighbours 3 Cr at 1.91–1.93 Å, 1 Li at 1.92 Å
O ×2; neighbours 1 Cr at 1.93 Å, 2 Ti at 1.95 Å, 1 Li at 2.47 Å
O ×2; neighbours 2 V at 1.96 Å, 1 Cr at 1.97 Å, 2 Li at 2.09 Å
O ×2; neighbours 1 Ti at 1.96 Å, 2 Cr at 2.00 Å, 1 Li at 2.00 Å
O ×2; neighbours 3 Ti at 1.90–2.08 Å
O ×2; neighbours 1 Ti at 1.90 Å, 2 Cr at 1.95 Å, 1 Li at 2.07 Å
Volume 313.2 Å³ per formula unit, formation energy -7771 kJ/mol

---

### Li2CoSiO4
Space group C2/m (No. 12), 32 atoms in the conventional cell
Cell: a = 7.208 Å, b = 7.545 Å, c = 6.223 Å, β = 91.14 °
Li ×4; neighbours 4 O at 1.94 Å
Li ×4; neighbours 4 O at 1.89–2.05 Å
Co ×4; neighbours 4 O at 1.92–2.02 Å
Si ×4; neighbours 4 O at 1.60–1.67 Å
O ×4; neighbours 1 Si at 1.67 Å, 2 Co at 2.02 Å, 1 Li at 2.05 Å
O ×4; neighbours 1 Si at 1.60 Å, 3 Li at 1.89–1.95 Å
O ×8; neighbours 1 Si at 1.64 Å, 1 Co at 1.92 Å, 2 Li at 1.94–2.04 Å
Volume 84.6 Å³ per formula unit, formation energy -1892 kJ/mol

---

### Ca3Nd8Ru4O24
Space group I4_1 (No. 80), 156 atoms in the conventional cell
Cell: a = 11.262 Å, c = 15.867 Å
Ca ×4; neighbours 8 O at 2.37–3.11 Å
Ca ×4; neighbours 8 O at 2.38–2.86 Å
Ca ×4; neighbours 8 O at 2.38–3.13 Å
Nd ×8; neighbours 8 O at 2.23–2.85 Å
Nd ×8; neighbours 9 O at 2.41–2.75 Å
Nd ×8; neighbours 8 O at 2.23–2.81 Å
Nd ×8; neighbours 9 O at 2.39–2.81 Å
Ru ×8; neighbours 6 O at 1.96–2.08 Å
Ru ×8; neighbours 6 O at 1.93–1.99 Å
O ×8; neighbours 1 Ru at 1.98 Å, 2 Nd at 2.23–2.48 Å, 1 Ca at 2.38 Å
O ×8; neighbours 1 Ru at 1.99 Å, 3 Nd at 2.24–2.45 Å, 1 Ca at 3.11 Å
O ×8; neighbours 1 Ru at 1.96 Å, 2 Nd at 2.23–2.48 Å, 1 Ca at 2.44 Å
O ×8; neighbours 1 Ru at 1.93 Å, 3 Nd at 2.40–2.81 Å, 1 Ca at 2.45 Å
O ×8; neighbours 1 Ru at 1.97 Å, 1 Ca at 2.38 Å, 3 Nd at 2.41–2.80 Å
O ×8; neighbours 1 Ru at 2.06 Å, 1 Ca at 2.37 Å, 3 Nd at 2.42–2.75 Å
O ×8; neighbours 1 Ru at 2.08 Å, 2 Ca at 2.39–2.51 Å, 3 Nd at 2.48–2.81 Å
O ×8; neighbours 1 Ru at 1.99 Å, 3 Nd at 2.34–2.50 Å
O ×8; neighbours 1 Ru at 1.96 Å, 1 Ca at 2.40 Å, 3 Nd at 2.41–2.85 Å
O ×8; neighbours 1 Ru at 1.98 Å, 3 Nd at 2.24–2.52 Å, 2 Ca at 2.86–3.13 Å
O ×8; neighbours 1 Ru at 1.95 Å, 3 Nd at 2.42–2.81 Å, 1 Ca at 2.42 Å
O ×8; neighbours 1 Ru at 1.98 Å, 3 Nd at 2.33–2.51 Å
Volume 503.1 Å³ per formula unit, formation energy -10680 kJ/mol

---

### MgRhZn2
Space group Fm-3m (No. 225), 16 atoms in the conventional cell
Cell: a = 6.138 Å
Mg ×4; neighbours 8 Zn at 2.66 Å, 6 Rh at 3.07 Å
Zn ×8; neighbours 4 Mg at 2.66 Å, 4 Rh at 2.66 Å
Rh ×4; neighbours 8 Zn at 2.66 Å, 6 Mg at 3.07 Å
Volume 57.8 Å³ per formula unit, formation energy -128 kJ/mol
Same arrangement of atoms: YbCeAu2, LiAcTl2, CePmZn2, PrErZn2

---

### Ba2MgBi2O6
Space group C2/m (No. 12), 22 atoms in the conventional cell
Cell: a = 11.981 Å, b = 6.227 Å, c = 5.569 Å, β = 110.52 °
Ba ×4; neighbours 7 O at 2.57–3.45 Å
Mg ×2; neighbours 6 O at 2.08–2.18 Å
Bi ×2; neighbours 4 O at 2.45 Å
Bi ×2; neighbours 6 O at 2.06–2.15 Å
O ×8; neighbours 2 Bi at 2.15–2.45 Å, 1 Mg at 2.18 Å, 2 Ba at 2.74–2.79 Å
O ×4; neighbours 1 Bi at 2.06 Å, 1 Mg at 2.08 Å, 3 Ba at 2.57–3.45 Å
Volume 194.5 Å³ per formula unit, formation energy -2077 kJ/mol

---

### LiLaNb4O12
Space group P1 (No. 1), 18 atoms in the conventional cell
Cell: a = 5.479 Å, b = 5.560 Å, c = 7.804 Å, α = 90.59 °, β = 90.15 °, γ = 91.32 °
Li ×1; neighbours 5 O at 2.09–2.26 Å
La ×1; neighbours 12 O at 2.36–3.21 Å
Nb ×1; neighbours 6 O at 1.80–2.25 Å
Nb ×1; neighbours 6 O at 1.85–2.16 Å
Nb ×1; neighbours 6 O at 1.83–2.20 Å
Nb ×1; neighbours 6 O at 1.83–2.16 Å
O ×1; neighbours 2 Nb at 1.95–2.16 Å, 2 La at 2.36–3.21 Å
O ×1; neighbours 2 Nb at 1.93–1.98 Å, 1 La at 2.56 Å
O ×1; neighbours 2 Nb at 1.97–2.04 Å, 1 Li at 2.09 Å, 1 La at 2.56 Å
O ×1; neighbours 2 Nb at 1.92–2.07 Å, 1 Li at 2.26 Å, 1 La at 2.53 Å
O ×1; neighbours 2 Nb at 1.91–2.02 Å, 1 La at 2.55 Å
O ×1; neighbours 2 Nb at 1.98–2.16 Å, 1 Li at 2.19 Å, 2 La at 2.66–2.83 Å
O ×1; neighbours 2 Nb at 1.83–2.13 Å, 1 La at 2.77 Å
O ×1; neighbours 2 Nb at 1.89–2.20 Å, 1 Li at 2.22 Å, 1 La at 2.53 Å
O ×1; neighbours 2 Nb at 1.85–2.25 Å, 1 Li at 2.13 Å, 1 La at 2.69 Å
O ×1; neighbours 2 Nb at 1.80–2.16 Å, 1 La at 3.06 Å
O ×1; neighbours 2 Nb at 1.85–1.97 Å
O ×1; neighbours 2 Nb at 1.83–2.00 Å
Volume 237.7 Å³ per formula unit, formation energy -5164 kJ/mol

---

# Crystal structures (±0.05 eV/atom)

### Ba6Ca6MgC13O39
Space group R3 (No. 146), 195 atoms in the conventional cell
Cell: a = 18.213 Å, c = 8.595 Å
Ba ×9 at 0.2117 0.4920 0.3648; neighbours 11 O at 2.72–3.21 Å
Ba ×9 at 0.4598 0.8477 0.9624; neighbours 10 O at 2.65–3.06 Å
Ca ×9 at 0.9124 0.2482 0.3052; neighbours 8 O at 2.34–2.79 Å
Ca ×9 at 0.7537 0.0875 0.0201; neighbours 8 O at 2.36–2.75 Å
Mg ×3 at 0.3333 0.6667 0.6838; neighbours 6 O at 2.04–2.07 Å
C ×9 at 0.6384 0.9002 0.1889; neighbours 3 O at 1.28–1.29 Å
C ×9 at 0.0298 0.4338 0.1330; neighbours 3 O at 1.28–1.29 Å
C ×9 at 0.7191 0.2052 0.1969; neighbours 3 O at 1.28 Å
C ×9 at 0.9482 0.1288 0.1456; neighbours 3 O at 1.27–1.29 Å
C ×3 at 0.3333 0.6667 0.2011; neighbours 3 O at 1.28 Å
O ×9 at 0.5595 0.8738 0.2113; neighbours 1 C at 1.28 Å, 1 Ca at 2.46 Å, 2 Ba at 2.69–2.81 Å
O ×9 at 0.1089 0.4584 0.1131; neighbours 1 C at 1.29 Å, 1 Ca at 2.46 Å, 2 Ba at 2.72–2.82 Å
O ×9 at 0.6645 0.8492 0.1526; neighbours 1 C at 1.28 Å, 1 Ca at 2.36 Å, 2 Ba at 2.75–3.21 Å
O ×9 at 0.0052 0.4864 0.1656; neighbours 1 C at 1.28 Å, 1 Ca at 2.38 Å, 2 Ba at 2.85–3.06 Å
O ×9 at 0.6918 0.9797 0.2133; neighbours 1 C at 1.29 Å, 2 Ca at 2.38–2.56 Å, 1 Ba at 2.78 Å
O ×9 at 0.9753 0.3547 0.1097; neighbours 1 C at 1.29 Å, 2 Ca at 2.38–2.54 Å, 1 Ba at 2.85 Å
O ×9 at 0.6609 0.1284 0.2186; neighbours 1 C at 1.28 Å, 2 Ca at 2.36–2.75 Å, 1 Ba at 2.92 Å
O ×9 at 0.0052 0.2035 0.1076; neighbours 1 C at 1.27 Å, 2 Ca at 2.34–2.79 Å, 1 Ba at 2.93 Å
O ×9 at 0.7925 0.2211 0.1481; neighbours 1 C at 1.29 Å, 2 Ca at 2.40–2.43 Å, 1 Ba at 2.86 Å
O ×9 at 0.8731 0.1132 0.1794; neighbours 1 C at 1.28 Å, 2 Ca at 2.41–2.44 Å, 1 Ba at 2.88 Å
O ×9 at 0.7040 0.2664 0.2133; neighbours 1 C at 1.28 Å, 1 Mg at 2.04 Å, 2 Ba at 2.83–3.00 Å
O ×9 at 0.9667 0.0694 0.1618; neighbours 1 C at 1.29 Å, 1 Mg at 2.07 Å, 2 Ba at 2.75–2.83 Å
O ×9 at 0.6905 0.2780 0.8706; neighbours 1 C at 1.28 Å, 3 Ba at 2.65–2.82 Å
Volume 823.1 Å³ per formula unit, formation energy -2.523 eV/atom

### LiFeVO4
Space group Ima2 (No. 46), 28 atoms in the conventional cell
Cell: a = 5.981 Å, b = 8.172 Å, c = 5.845 Å
Li ×4 at 0.7500 0.8700 0.0074; neighbours 4 O at 1.94–1.99 Å
V ×4 at 0.7500 0.2269 0.7642; neighbours 6 O at 1.75–2.06 Å
Fe ×4 at 0.5000 0.5000 0.9701; neighbours 6 O at 1.93–2.15 Å
O ×4 at 0.7500 0.0138 0.7325; neighbours 1 V at 1.75 Å, 1 Li at 1.99 Å, 2 Fe at 2.15 Å
O ×8 at 0.4694 0.7418 0.0063; neighbours 2 V at 1.95–2.00 Å, 1 Li at 1.98 Å, 1 Fe at 2.00 Å
O ×4 at 0.7500 0.0207 0.2632; neighbours 2 Fe at 1.93 Å, 1 Li at 1.94 Å, 1 V at 2.06 Å
Volume 71.4 Å³ per formula unit, formation energy -2.180 eV/atom

### MoWTeSe2S
Space group P3m1 (No. 156), 12 atoms in the conventional cell
Cell: a = 3.302 Å, c = 34.539 Å
Te ×1 at 0.6667 0.3333 0.7101; neighbours 3 W at 2.68 Å, 6 Te at 3.30 Å
Te ×1 at 0.6667 0.3333 0.6006; neighbours 3 W at 2.69 Å, 6 Te at 3.30 Å
Mo ×1 at 0.6667 0.3333 0.0982; neighbours 6 Se at 2.52 Å
Mo ×1 at 0.6667 0.3333 0.4648; neighbours 6 S at 2.44 Å
W ×1 at 0.0000 0.0000 0.2846; neighbours 6 Se at 2.53 Å
W ×1 at 0.0000 0.0000 0.6554; neighbours 6 Te at 2.68 Å, 6 W at 3.30 Å
Se ×1 at 0.6667 0.3333 0.3327; neighbours 3 W at 2.53 Å
Se ×1 at 0.0000 0.0000 0.0503; neighbours 3 Mo at 2.52 Å
Se ×1 at 0.0000 0.0000 0.1462; neighbours 3 Mo at 2.53 Å
Se ×1 at 0.6667 0.3333 0.2364; neighbours 3 W at 2.53 Å
S ×1 at 0.0000 0.0000 0.4209; neighbours 3 Mo at 2.44 Å
S ×1 at 0.0000 0.0000 0.5087; neighbours 3 Mo at 2.44 Å
Volume 163.1 Å³ per formula unit, formation energy -0.558 eV/atom

### MgZn4V2O8
Space group C2/m (No. 12), 30 atoms in the conventional cell
Cell: a = 10.156 Å, b = 5.896 Å, c = 6.241 Å, β = 123.47 °
Mg ×2 at 0.5000 0.0000 0.5000; neighbours 6 O at 2.06–2.11 Å
V ×4 at 0.2500 0.7500 0.5000; neighbours 6 O at 1.95–2.10 Å
Zn ×4 at 0.1477 0.5000 0.9554; neighbours 4 O at 1.84–2.08 Å
Zn ×2 at 0.0000 0.0000 0.0000; neighbours 6 O at 2.19 Å
Zn ×2 at 0.5000 0.5000 0.5000; neighbours 6 O at 1.99–2.14 Å
O ×8 at 0.0120 0.7455 0.2663; neighbours 1 V at 2.02 Å, 3 Zn at 2.04–2.19 Å, 1 Mg at 2.11 Å
O ×4 at 0.2566 0.0000 0.2664; neighbours 1 Mg at 2.06 Å, 2 Zn at 2.08–2.19 Å, 2 V at 2.10 Å
O ×4 at 0.2653 0.5000 0.3097; neighbours 2 Zn at 1.84–1.99 Å, 2 V at 1.95 Å
Volume 155.9 Å³ per formula unit, formation energy -2.098 eV/atom

### Y4FeGa6Ge6
Space group Im-3m (No. 229), 34 atoms in the conventional cell
Cell: a = 8.513 Å
Y ×8 at 0.2500 0.2500 0.7500; neighbours 6 Ga at 3.01 Å, 6 Ge at 3.03 Å, 2 Fe at 3.69 Å, 6 Y at 4.26 Å
Ga ×12 at 0.5000 0.0000 0.7500; neighbours 4 Ge at 2.78 Å, 4 Ga at 3.01 Å, 4 Y at 3.01 Å
Fe ×2 at 0.0000 0.0000 0.0000; neighbours 6 Ge at 2.47 Å, 8 Y at 3.69 Å
Ge ×12 at 0.0000 0.0000 0.7100; neighbours 1 Fe at 2.47 Å, 4 Ga at 2.78 Å, 4 Y at 3.03 Å
Volume 308.5 Å³ per formula unit, formation energy -0.521 eV/atom

### MgPrFe2O6
Space group Pmn2_1 (No. 31), 20 atoms in the conventional cell
Cell: a = 7.533 Å, b = 5.403 Å, c = 5.215 Å
Pr ×2 at 0.5000 0.7029 0.0105; neighbours 12 O at 2.29–3.28 Å
Mg ×2 at 0.5000 0.1897 0.4766; neighbours 6 O at 2.10–2.32 Å
Fe ×4 at 0.7482 0.2474 0.9998; neighbours 6 O at 1.92–1.99 Å
O ×2 at 0.0000 0.2039 0.0827; neighbours 2 Fe at 1.96 Å, 1 Mg at 2.20 Å, 2 Pr at 2.29–3.03 Å
O ×4 at 0.6948 0.9701 0.2183; neighbours 2 Fe at 1.92 Å, 1 Mg at 2.32 Å, 2 Pr at 2.33–3.28 Å
O ×4 at 0.3079 0.4431 0.3120; neighbours 2 Fe at 1.99 Å, 1 Mg at 2.17 Å, 2 Pr at 2.56–2.66 Å
O ×2 at 0.0000 0.7250 0.3699; neighbours 2 Fe at 1.99 Å, 1 Mg at 2.10 Å, 2 Pr at 2.43–3.18 Å
Volume 106.1 Å³ per formula unit, formation energy -2.374 eV/atom